SrAl12O19 polymorphs (calculated, from a machine-learned potential, ±5 kcal/mol)

a) P6_3mc, 292.1 Å³ per formula unit, relative energy 0.0 kcal/mol
   Sr: 12 O at 2.70–2.78 Å
   Al: 4 to 6 O at 1.75–2.00 Å
   O: 3 to 4 Al at 1.75–2.00 Å, 0 to 2 Sr at 2.70–2.78 Å
b) P6_3/mmc, 291.4 Å³ per formula unit, relative energy 0.3 kcal/mol
   Sr: 12 O at 2.72–2.78 Å
   Al: 4 to 6 O at 1.75–2.19 Å
   O: 3 to 4 Al at 1.75–2.19 Å, 0 to 2 Sr at 2.72–2.78 Å